Relaxed crystal structures (calculated, from a machine-learned potential, ±1.2 kcal/mol per atom)

### Sr2LuNbO6
Space group Fm-3m (No. 225), 40 atoms in the conventional cell
Cell: a = 8.230 Å
Sr ×8 at 0.2500 0.2500 0.2500
Lu ×4 at 0.5000 0.0000 0.0000
Nb ×4 at 0.0000 0.5000 0.5000
O ×24 at 0.2391 0.0000 0.0000
Volume 139.4 Å³ per formula unit, formation energy -784 kcal/mol
Same arrangement of atoms: Rb2HgYI6, Na2LiScF6, K2HgMnF6, Ba2ErUO6

### LuNbRu2
Space group Fm-3m (No. 225), 16 atoms in the conventional cell
Cell: a = 6.425 Å
Lu ×4 at 0.0000 0.0000 0.0000
Nb ×4 at 0.5000 0.5000 0.5000
Ru ×8 at 0.2500 0.7500 0.2500
Volume 66.3 Å³ per formula unit, formation energy -39 kcal/mol
Same arrangement of atoms: ThAg2In

Relaxed crystal structures (±0.05 eV/atom)

### NdLu3
Space group P6_3/mmc (No. 194), 8 atoms in the conventional cell
Cell: a = 7.101 Å, c = 5.608 Å
Nd ×2 at 0.3333 0.6667 0.7500; neighbours 12 Lu at 3.49–3.55 Å, 6 Nd at 4.97 Å
Lu ×6 at 0.8350 0.6700 0.7500; neighbours 8 Lu at 3.46–3.59 Å, 4 Nd at 3.49–3.55 Å
Volume 122.4 Å³ per formula unit, formation energy 0.017 eV/atom
Same arrangement of atoms: TbPu3, NdSc3, VRu3

### NdLu3S6
Space group P2_1/m (No. 11), 20 atoms in the conventional cell
Cell: a = 10.845 Å, b = 3.892 Å, c = 11.101 Å, β = 108.91 °
Nd ×2 at 0.5495 0.7500 0.1955; neighbours 8 S at 2.86–2.98 Å
Lu ×2 at 0.1803 0.7500 0.0007; neighbours 7 S at 2.64–2.85 Å
Lu ×2 at 0.9412 0.7500 0.3331; neighbours 6 S at 2.61–2.71 Å
Lu ×2 at 0.6609 0.7500 0.5870; neighbours 6 S at 2.59–2.72 Å
S ×2 at 0.9791 0.7500 0.1127; neighbours 4 Lu at 2.61–2.84 Å
S ×2 at 0.3034 0.7500 0.2507; neighbours 3 Lu at 2.59–2.66 Å, 1 Nd at 2.93 Å
S ×2 at 0.8934 0.7500 0.5581; neighbours 4 Lu at 2.64–2.71 Å
S ×2 at 0.4177 0.7500 0.5931; neighbours 3 Lu at 2.66–2.72 Å, 2 Nd at 2.98 Å
S ×2 at 0.2346 0.7500 0.7716; neighbours 3 Lu at 2.71–2.79 Å, 2 Nd at 2.97 Å
S ×2 at 0.6190 0.7500 0.9643; neighbours 2 Lu at 2.85 Å, 3 Nd at 2.86–2.90 Å
Volume 221.6 Å³ per formula unit, formation energy −2.389 eV/atom